Lowest-energy products of mixtures of solids, 0 K (calculated, machine-learned potential)

SrS + Sm2S3: no products of lower energy found
SiO2 + Co: no products of lower energy found
CeN + Ge3N4: no products of lower energy found
B2O3 + Rh2O3: no products of lower energy found
3 Rb2S + 3 PdS2 → Rb2S3 + 2 RbS + Rb2Pd3S4   −69 ± 9 kcal/mol
SrF2 + RbF: no products of lower energy found
2 Eu2S3 + Os → 4 EuS + OsS2   −26 ± 9 kcal/mol
BiCl3 + Y → Bi + YCl3   −150 ± 2 kcal/mol